Reactions of solids, 0 K (computed, from a machine-learned potential)

3 MoO3 + Ga2O3 -> Ga2Mo3O12
Formation energies (kcal/mol): MoO3 -180; Ga2O3 -263; Ga2Mo3O12 -790.
ΔE = 1×(-790) − 3×(-180) − 1×(-263) = 13 ± 7 kcal/mol

Al2Te3 + CdTe -> CdAl2Te4
Formation energies (kcal/mol): Al2Te3 -65; CdTe -25; CdAl2Te4 -95.
ΔE = 1×(-95) − 1×(-65) − 1×(-25) = -5 ± 5 kcal/mol


Mn3N2 + 2 Ca3N2 → 3 Ca2MnN2   -36 ± 12 kcal/mol
LaI3 + CaI2 → CaLaI5   5 ± 1.2 kcal/mol
Sr3N2 + 2 BN → Sr3B2N4   -60 ± 7 kcal/mol
P2O5 + MoO2 → MoP2O7   -21 ± 4 kcal/mol
5 Al2O3 + 3 Tb2O3 → 2 Tb3Al5O12   -51 ± 15 kcal/mol
CsBr + LiBr → CsLiBr2   0 ± 0.7 kcal/mol


SnO2 + 4 Rb2O -> Rb8SnO6
Formation energies (kJ/mol): SnO2 -578.4; Rb2O -324.0; Rb8SnO6 -2103.5.
ΔE = 1×(-2103.5) − 1×(-578.4) − 4×(-324.0) ≈ -229 ± 20 kJ/mol

GeO2 + 2 TeO2 -> GeTe2O6
Formation energies (kJ/mol): GeO2 -580; TeO2 -325; GeTe2O6 -1234.
ΔE = 1×(-1234) − 1×(-580) − 2×(-325) = -4 ± 30 kJ/mol

Nb2O5 + 4 SrO -> Sr4Nb2O9
Formation energies (kJ/mol): Nb2O5 -1919; SrO -593; Sr4Nb2O9 -4658.
ΔE = 1×(-4658) − 1×(-1919) − 4×(-593) = -367 ± 20 kJ/mol

3 MoO3 + Sm2O3 -> Sm2Mo3O12
Formation energies (kJ/mol): MoO3 -753; Sm2O3 -1818; Sm2Mo3O12 -4314.
ΔE = 1×(-4314) − 3×(-753) − 1×(-1818) = -237 ± 30 kJ/mol

CoO + PdO -> CoPdO2
Formation energies (kJ/mol): CoO -232.4; PdO -112.9; CoPdO2 -399.6.
ΔE = 1×(-399.6) − 1×(-232.4) − 1×(-112.9) ≈ -54 ± 6 kJ/mol

Ag2Se + Ga2Se3 -> 2 AgGaSe2
Formation energies (kJ/mol): Ag2Se -41.4; Ga2Se3 -358.1; AgGaSe2 -219.7.
ΔE = 2×(-219.7) − 1×(-41.4) − 1×(-358.1) ≈ -40 ± 20 kJ/mol

Na2O + SeO2 -> Na2SeO3
Formation energies (kJ/mol): Na2O -414; SeO2 -230; Na2SeO3 -969.
ΔE = 1×(-969) − 1×(-414) − 1×(-230) = -325 ± 17 kJ/mol

6 NaCl + CdCl2 -> Na6CdCl8
Formation energies (kJ/mol): NaCl -413; CdCl2 -394; Na6CdCl8 -2875.
ΔE = 1×(-2875) − 6×(-413) − 1×(-394) = -3 ± 10 kJ/mol


3 TiO2 + 2 Na2O = Na4Ti3O8   −70 ± 6 kcal/mol
4 SiO2 + 5 Ag2O = Ag10Si4O13   4 ± 10 kcal/mol
HfF4 + TbF3 = TbHfF7   3 ± 1.5 kcal/mol
Sc2O3 + 3 La2O3 = 2 La3ScO6   7 ± 8 kcal/mol
P2O5 + 3 MnO = Mn3P2O8   −102 ± 5 kcal/mol
Bi2Se3 + K2Se = 2 KBiSe2   −18 ± 6 kcal/mol
FeCl3 + CsCl = CsFeCl4   −14 ± 1 kcal/mol
7 Na2O + 2 NiO = Na14Ni2O9   6 ± 10 kcal/mol